## Crystal structures (computed, ±0.05 eV/atom)

### LiFe2B2O6
Space group P1 (No. 1), 44 atoms in the conventional cell
Cell: a = 5.164 Å, b = 8.951 Å, c = 9.817 Å, α = 90.86 °, β = 90.51 °, γ = 90.14 °
Li ×1 at 0.8394 0.1692 0.3904
Li ×1 at 0.6601 0.3177 0.0968
Li ×1 at 0.3506 0.6801 0.3406
Li ×1 at 0.3101 0.6726 0.8350
Fe ×1 at 0.8604 0.8379 0.3751
Fe ×1 at 0.8135 0.4783 0.8583
Fe ×1 at 0.6735 0.9871 0.1190
Fe ×1 at 0.6758 0.6627 0.6201
Fe ×1 at 0.3521 0.3441 0.3708
Fe ×1 at 0.3094 0.0061 0.8701
Fe ×1 at 0.1705 0.1674 0.6267
Fe ×1 at 0.1627 0.5042 0.1178
B ×1 at 0.8398 0.5017 0.3667
B ×1 at 0.8249 0.8239 0.8731
B ×1 at 0.6693 0.0036 0.6171
B ×1 at 0.6699 0.6604 0.1270
B ×1 at 0.3482 0.0025 0.3692
B ×1 at 0.3231 0.3350 0.8765
B ×1 at 0.1716 0.4970 0.6208
B ×1 at 0.1655 0.1686 0.1224
O ×1 at 0.9119 0.5021 0.6522
O ×1 at 0.9039 0.1555 0.1317
O ×1 at 0.8006 0.7893 0.1616
O ×1 at 0.7608 0.8636 0.5810
O ×1 at 0.8192 0.1256 0.5944
O ×1 at 0.8024 0.5338 0.0838
O ×1 at 0.7231 0.3669 0.3519
O ×1 at 0.6760 0.9398 0.9240
O ×1 at 0.7028 0.6269 0.4123
O ×1 at 0.6900 0.6959 0.8278
O ×1 at 0.5797 0.3201 0.8980
O ×1 at 0.6058 0.0104 0.3260
O ×1 at 0.4208 0.0170 0.6658
O ×1 at 0.4088 0.6540 0.1418
O ×1 at 0.2860 0.3055 0.1540
O ×1 at 0.2754 0.3646 0.5754
O ×1 at 0.3210 0.6209 0.6378
O ×1 at 0.3220 0.0539 0.0810
O ×1 at 0.1989 0.4704 0.9116
O ×1 at 0.2273 0.8690 0.3736
O ×1 at 0.2242 0.1332 0.4087
O ×1 at 0.1729 0.2186 0.8260
O ×1 at 0.0851 0.8315 0.8674
O ×1 at 0.0979 0.5199 0.3300
Volume 113.4 Å³ per formula unit, formation energy -2.186 eV/atom

---

### Na4Al3Si3NO15
Space group P1 (No. 1), 52 atoms in the conventional cell
Cell: a = 9.049 Å, b = 9.066 Å, c = 9.186 Å, α = 89.22 °, β = 89.45 °, γ = 88.75 °
Na ×1 at 0.7755 0.2122 0.8059
Na ×1 at 0.1847 0.8240 0.7721
Na ×1 at 0.7231 0.7191 0.7229
Na ×1 at 0.2481 0.2465 0.7407
Na ×1 at 0.7705 0.2389 0.2130
Na ×1 at 0.2819 0.7484 0.2738
Na ×1 at 0.7821 0.7767 0.2256
Na ×1 at 0.2153 0.1993 0.2121
Al ×1 at 0.7416 0.5059 0.9901
Al ×1 at 0.4920 0.9953 0.7450
Al ×1 at 0.9903 0.2625 0.5083
Al ×1 at 0.9982 0.7652 0.4855
Al ×1 at 0.5253 0.0161 0.2485
Al ×1 at 0.2343 0.4964 0.9991
Si ×1 at 0.4915 0.2519 0.9931
Si ×1 at 0.9952 0.5177 0.7436
Si ×1 at 0.2518 0.0124 0.4853
Si ×1 at 0.7461 0.0174 0.5152
Si ×1 at 0.9896 0.5011 0.2477
Si ×1 at 0.4742 0.7434 0.9822
N ×1 at 0.0003 0.1361 0.9360
N ×1 at 0.6133 0.4703 0.5147
O ×1 at 0.6321 0.6638 0.9604
O ×1 at 0.3474 0.3504 0.9445
O ×1 at 0.8405 0.4855 0.8275
O ×1 at 0.1259 0.5560 0.8537
O ×1 at 0.5246 0.1415 0.8582
O ×1 at 0.4338 0.8349 0.8366
O ×1 at 0.6592 0.9532 0.6588
O ×1 at 0.3454 0.0389 0.6318
O ×1 at 0.9639 0.6647 0.6446
O ×1 at 0.0432 0.3750 0.6505
O ×1 at 0.8470 0.1520 0.5694
O ×1 at 0.1602 0.8604 0.5136
O ×1 at 0.8454 0.8794 0.4534
O ×1 at 0.1436 0.1550 0.4635
O ×1 at 0.9419 0.3673 0.3550
O ×1 at 0.0218 0.6536 0.3329
O ×1 at 0.6339 0.0810 0.3954
O ×1 at 0.3451 0.9939 0.3389
O ×1 at 0.4579 0.1747 0.1464
O ×1 at 0.5325 0.7921 0.2493
O ×1 at 0.8499 0.5348 0.1413
O ×1 at 0.1371 0.4540 0.1579
O ×1 at 0.4784 0.8689 0.1118
O ×1 at 0.7120 0.0078 0.1539
O ×1 at 0.6415 0.3470 0.0080
O ×1 at 0.3424 0.6445 0.0395
O ×1 at 0.1156 0.0725 0.8868
O ×1 at 0.9282 0.8253 0.9389
O ×1 at 0.0022 0.8234 0.0474
O ×1 at 0.0039 0.1727 0.0662
Volume 376.7 Å³ per formula unit, formation energy -2.503 eV/atom

---

### PrCu2
Space group Imma (No. 74), 12 atoms in the conventional cell
Cell: a = 4.414 Å, b = 6.963 Å, c = 7.394 Å
Pr ×4 at 0.0000 0.7500 0.9609
Cu ×8 at 0.5000 0.0526 0.8344
Volume 56.8 Å³ per formula unit, formation energy -0.211 eV/atom